Mg14CeTi polymorphs (calculated, ±7 meV/atom)

A) P-6m2, 373.9 Å³ per formula unit, energy above the lowest 11 meV/atom; a = 6.513 Å, c = 10.180 Å
   Ce: 12 Mg at 3.25 Å
   Mg: 10 to 12 Mg at 3.08–3.42 Å, 0 to 2 Ti at 3.06–3.26 Å, 0 to 2 Ce at 3.25 Å
   Ti: 12 Mg at 3.06–3.26 Å

B) Amm2, 370.5 Å³ per formula unit, energy above the lowest 0 meV/atom; a = 10.359 Å, b = 6.228 Å, c = 11.485 Å
   Ce: 2 Ti at 3.12 Å, 14 Mg at 3.23–4.29 Å
   Mg: 8 to 12 Mg at 3.07–3.34 Å, 0 to 2 Ti at 3.07–3.42 Å, 0 to 2 Ce at 3.23–4.29 Å
   Ti: 10 Mg at 3.07–3.42 Å, 2 Ce at 3.12 Å

---

Ce2TiO5 polymorphs (±5 kJ/mol)

1) Pnma, 118.8 Å³ per formula unit, energy above the lowest 0.0 kJ/mol; a = 10.816 Å, b = 3.859 Å, c = 11.390 Å
   Ce (0.602, 0.250, 0.218): 7 O at 2.36–2.53 Å
   Ce (0.637, 0.250, 0.559): 8 O at 2.42–3.37 Å
   Ti (0.687, 0.250, 0.875): 5 O at 1.77–2.00 Å
   O (0.509, 0.750, 0.603): 4 Ce at 2.36–2.43 Å
   O (0.529, 0.250, 0.837): 1 Ti at 1.77 Å, 3 Ce at 2.47–3.37 Å
   O (0.725, 0.250, 0.037): 1 Ti at 1.88 Å, 3 Ce at 2.45 Å
   O (0.736, 0.750, 0.878): 2 Ti at 2.00 Å, 2 Ce at 2.48–2.53 Å
   O (0.727, 0.750, 0.230): 1 Ti at 1.90 Å, 3 Ce at 2.36–2.44 Å
2) Cc, 109.4 Å³ per formula unit, energy above the lowest 67.5 kJ/mol; a = 11.154 Å, b = 5.446 Å, c = 7.702 Å, β = 110.7 °
   Ce (0.670, 0.027, 0.335): 7 O at 2.30–2.64 Å
   Ce (0.831, 0.527, 0.169): 7 O at 2.30–2.63 Å
   Ti (0.500, 0.491, 0.483): 6 O at 1.85–2.20 Å
   O (0.859, 0.242, 0.404): 1 Ti at 2.01 Å, 3 Ce at 2.30–2.52 Å
   O (0.635, 0.737, 0.541): 1 Ti at 1.94 Å, 3 Ce at 2.36–2.52 Å
   O (0.999, 0.885, 0.255): 2 Ti at 1.85–2.20 Å, 2 Ce at 2.63 Å
   O (0.864, 0.239, 0.964): 1 Ti at 1.94 Å, 3 Ce at 2.35–2.51 Å
   O (0.642, 0.746, 0.099): 1 Ti at 2.00 Å, 3 Ce at 2.30–2.49 Å